Polymorphs of CuH10SO9 (computed, machine-learned potential, ±7 meV/atom)

A) P-1, 195.4 Å³ per formula unit, relative energy 254 meV/atom
   Cu: 4 to 6 O at 1.94–2.35 Å
   H: 0 to 1 O at 0.96–0.99 Å
   S: 4 O at 1.44–1.58 Å
   O: 0 to 1 S at 1.44–1.58 Å, 0 to 1 Cu at 1.94–2.35 Å, 0 to 1 O at 1.47 Å, 0 to 2 H at 0.96–0.99 Å
B) P-1, 176.8 Å³ per formula unit, relative energy 0 meV/atom
   Cu: 6 O at 1.93–2.41 Å
   H: 1 O at 0.97 Å
   S: 4 O at 1.47–1.49 Å
   O: 0 to 1 S at 1.47–1.49 Å, 0 to 1 Cu at 1.93–2.41 Å, 0 to 2 H at 0.97 Å
C) P1, 260.5 Å³ per formula unit, relative energy 561 meV/atom
   Cu: 2 to 4 O at 1.82–1.98 Å
   H: 0 to 1 S at 1.38 Å, 0 to 1 O at 0.96–1.05 Å
   S: 0 to 1 H at 1.38 Å, 2 O at 1.53–1.65 Å
   O: 0 to 2 H at 0.96–1.05 Å, 0 to 1 O at 1.21–1.45 Å, 0 to 1 Cu at 1.82–1.98 Å, 0 to 1 S at 1.53–1.65 Å
D) P-1, 221.3 Å³ per formula unit, relative energy 223 meV/atom
   Cu: 4 to 6 O at 1.87–2.41 Å
   H: 0 to 1 O at 0.96–1.02 Å
   S: 4 O at 1.44–1.58 Å
   O: 0 to 2 H at 0.96–1.02 Å, 0 to 1 S at 1.44–1.58 Å, 0 to 1 Cu at 1.87–2.41 Å, 0 to 1 O at 1.21 Å


Polymorphs of CuH4O2F2 (±6 kJ/mol)

a) Cm, 74.8 Å³ per formula unit, energy above the lowest 0.0 kJ/mol; a = 6.560 Å, b = 7.378 Å, c = 3.258 Å, β = 108.4 °
   Cu (1.000, 0.000, 0.001): 2 F at 1.90 Å, 2 O at 1.93 Å
   H (0.607, 0.162, 0.202): 1 O at 0.98 Å
   H (0.393, 0.838, 0.800): 1 O at 0.98 Å
   O (0.502, 0.761, 0.995): 2 H at 0.98 Å, 1 Cu at 1.93 Å
   F (0.226, 0.000, 0.538): 1 Cu at 1.90 Å
   F (0.774, 0.000, 0.463): 1 Cu at 1.90 Å
b) C2/m, 74.8 Å³ per formula unit, energy above the lowest 0.0 kJ/mol; a = 6.560 Å, b = 7.376 Å, c = 3.257 Å, β = 108.3 °
   Cu (0.500, 0.500, 0.000): 2 F at 1.91 Å, 2 O at 1.93 Å
   H (0.607, 0.162, 0.201): 1 O at 0.98 Å
   O (0.500, 0.239, 0.000): 2 H at 0.98 Å, 1 Cu at 1.93 Å
   F (0.226, 0.000, 0.537): 1 Cu at 1.91 Å


Crystal structure (±5 kJ/mol per atom)

CuHO2
Space group Cmc2_1 (No. 36), 16 atoms in the conventional cell
Cell: a = 2.921 Å, b = 11.940 Å, c = 3.929 Å
Cu ×4 at 0.5000 0.6787 0.4564; neighbours 6 O at 1.94–2.01 Å
H ×4 at 0.0000 0.5211 0.2670; neighbours 1 O at 1.00 Å
O ×4 at 0.5000 0.9277 0.9673; neighbours 1 H at 1.00 Å, 2 Cu at 1.94 Å
O ×4 at 0.0000 0.7910 0.4585; neighbours 4 Cu at 1.98–2.01 Å
Volume 34.3 Å³ per formula unit, formation energy -259 kJ/mol


Crystal structures (±6 kJ/mol per atom)

Li2CuH2P3O10
Space group P-1 (No. 2), 36 atoms in the conventional cell
Cell: a = 7.110 Å, b = 7.554 Å, c = 7.720 Å, α = 77.78 °, β = 73.53 °, γ = 79.80 °
Li ×2 at 0.3676 0.3624 0.0302; neighbours 4 O at 1.97–2.17 Å
Li ×2 at 0.3701 0.7048 0.5902; neighbours 4 O at 1.91–2.00 Å
Cu ×2 at 0.7350 0.9372 0.6176; neighbours 4 O at 2.04–2.22 Å
P ×2 at 0.2938 0.9383 0.8757; neighbours 4 O at 1.48–1.60 Å
P ×2 at 0.7939 0.2748 0.7681; neighbours 4 O at 1.48–1.60 Å
P ×2 at 0.2354 0.3093 0.6800; neighbours 4 O at 1.48–1.60 Å
H ×2 at 0.9976 0.7777 0.7972; neighbours 1 O at 0.98 Å
H ×2 at 0.9582 0.6184 0.7252; neighbours 1 O at 0.96 Å
O ×2 at 0.8902 0.7179 0.7881; neighbours 2 H at 0.96–0.98 Å, 1 Li at 2.07 Å, 1 Cu at 2.22 Å
O ×2 at 0.5037 0.8768 0.8736; neighbours 1 P at 1.48 Å, 1 Li at 1.97 Å, 1 Cu at 2.20 Å
O ×2 at 0.8410 0.1061 0.9194; neighbours 2 P at 1.59 Å
O ×2 at 0.2118 0.8743 0.7466; neighbours 1 P at 1.48 Å, 1 Li at 1.93 Å
O ×2 at 0.6558 0.4200 0.8569; neighbours 1 P at 1.48 Å, 2 Li at 1.98–2.17 Å
O ×2 at 0.0058 0.3443 0.6829; neighbours 2 P at 1.60 Å
O ×2 at 0.2488 0.1559 0.8539; neighbours 2 P at 1.59 Å
O ×2 at 0.6506 0.7578 0.4927; neighbours 1 P at 1.49 Å, 1 Li at 2.00 Å, 1 Cu at 2.07 Å
O ×2 at 0.2849 0.4760 0.7194; neighbours 1 P at 1.48 Å, 1 Li at 1.91 Å
O ×2 at 0.7432 0.2041 0.6228; neighbours 1 P at 1.49 Å, 1 Li at 1.98 Å, 1 Cu at 2.04 Å
Volume 192.8 Å³ per formula unit, formation energy -3680 kJ/mol

Rb3Nb20O34
Space group Pm (No. 6), 57 atoms in the conventional cell
Cell: a = 10.371 Å, b = 5.990 Å, c = 13.087 Å, β = 105.15 °
Rb ×1 at 0.1339 0.5000 0.4327; neighbours 12 O at 2.93–3.56 Å
Rb ×1 at 0.3602 0.0000 0.5774; neighbours 12 O at 3.00–3.45 Å
Rb ×1 at 0.6522 0.0000 0.4334; neighbours 12 O at 2.88–3.60 Å
Nb ×2 at 0.0462 0.2719 0.9098; neighbours 5 O at 2.08–2.24 Å, 4 Nb at 2.73–2.77 Å
Nb ×1 at 0.0523 0.0000 0.6642; neighbours 4 O at 1.84–1.89 Å
Nb ×1 at 0.2418 0.5000 0.7258; neighbours 6 O at 2.01–2.16 Å
Nb ×1 at 0.1815 0.5000 0.0899; neighbours 5 O at 2.08–2.23 Å, 4 Nb at 2.73–2.77 Å
Nb ×1 at 0.3180 0.0000 0.9097; neighbours 5 O at 2.08–2.24 Å, 4 Nb at 2.73–2.77 Å
Nb ×1 at 0.2578 0.0000 0.2752; neighbours 6 O at 2.03–2.15 Å
Nb ×2 at 0.5464 0.2281 0.9099; neighbours 5 O at 2.08–2.23 Å, 4 Nb at 2.73–2.77 Å
Nb ×1 at 0.5602 0.5000 0.6653; neighbours 4 O at 1.84–1.89 Å
Nb ×1 at 0.4412 0.5000 0.3342; neighbours 4 O at 1.83–1.89 Å
Nb ×1 at 0.8183 0.5000 0.9100; neighbours 5 O at 2.08–2.23 Å, 4 Nb at 2.73–2.76 Å
Nb ×2 at 0.4537 0.2280 0.0900; neighbours 5 O at 2.08–2.23 Å, 4 Nb at 2.73–2.77 Å
Nb ×1 at 0.7440 0.0000 0.7258; neighbours 6 O at 2.01–2.13 Å
Nb ×1 at 0.7572 0.5000 0.2757; neighbours 6 O at 2.03–2.12 Å
Nb ×1 at 0.6817 0.0000 0.0899; neighbours 5 O at 2.08–2.23 Å, 4 Nb at 2.73–2.77 Å
Nb ×1 at 0.9459 0.0000 0.3324; neighbours 4 O at 1.84–1.88 Å
Nb ×2 at 0.9537 0.2722 0.0898; neighbours 5 O at 2.08–2.22 Å, 4 Nb at 2.73–2.77 Å
O ×1 at 0.1088 0.5000 0.8134; neighbours 3 Nb at 2.01–2.08 Å
O ×1 at 0.1045 0.0000 0.8137; neighbours 4 Nb at 1.89–2.24 Å
O ×2 at 0.1312 0.2499 0.6242; neighbours 2 Nb at 1.85–2.13 Å, 2 Rb at 2.93–3.00 Å
O ×1 at 0.3757 0.5000 0.6240; neighbours 2 Nb at 1.85–2.16 Å, 3 Rb at 3.05 Å
O ×2 at 0.3540 0.2537 0.8121; neighbours 3 Nb at 2.03–2.08 Å, 1 Rb at 3.44 Å
O ×2 at 0.1462 0.2475 0.1887; neighbours 3 Nb at 2.03–2.08 Å, 1 Rb at 3.56 Å
O ×1 at 0.1303 0.0000 0.3806; neighbours 2 Nb at 1.85–2.15 Å, 3 Rb at 3.02–3.07 Å
O ×2 at 0.3729 0.2450 0.3800; neighbours 2 Nb at 1.85–2.15 Å, 3 Rb at 3.00–3.16 Å
O ×1 at 0.6061 0.5000 0.8146; neighbours 4 Nb at 1.89–2.23 Å
O ×1 at 0.3936 0.5000 0.1849; neighbours 4 Nb at 1.89–2.23 Å
O ×2 at 0.2500 0.2497 0.0001; neighbours 4 Nb at 2.14 Å
O ×1 at 0.3938 0.0000 0.1884; neighbours 3 Nb at 2.03–2.08 Å, 1 Rb at 3.60 Å
O ×1 at 0.5000 0.5000 0.9999; neighbours 4 Nb at 2.14 Å
O ×1 at 0.6074 0.0000 0.8118; neighbours 3 Nb at 2.03–2.08 Å, 1 Rb at 3.45 Å
O ×2 at 0.6239 0.2388 0.6229; neighbours 2 Nb at 1.84–2.13 Å, 2 Rb at 2.94–3.01 Å
O ×1 at 0.6242 0.5000 0.3742; neighbours 2 Nb at 1.83–2.12 Å, 2 Rb at 3.09 Å
O ×2 at 0.8525 0.2443 0.8133; neighbours 3 Nb at 2.01–2.08 Å
O ×2 at 0.6465 0.2532 0.1878; neighbours 3 Nb at 2.03–2.08 Å, 1 Rb at 3.54 Å
O ×1 at 0.8685 0.0000 0.6236; neighbours 2 Nb at 1.84–2.09 Å, 1 Rb at 2.88 Å
O ×2 at 0.8736 0.2530 0.3741; neighbours 2 Nb at 1.84–2.12 Å, 2 Rb at 3.00–3.02 Å
O ×1 at 0.8931 0.5000 0.1879; neighbours 3 Nb at 2.04–2.08 Å, 1 Rb at 3.51 Å
O ×2 at 0.7499 0.2501 0.0000; neighbours 4 Nb at 2.14 Å
O ×1 at 0.8946 0.0000 0.1834; neighbours 4 Nb at 1.88–2.23 Å
O ×1 at 0.0003 0.0000 0.0002; neighbours 4 Nb at 2.14 Å
Volume 784.7 Å³ per formula unit, formation energy -13888 kJ/mol

Ba3CdTa2O9
Space group P-3m1 (No. 164), 15 atoms in the conventional cell
Cell: a = 5.853 Å, c = 7.236 Å
Ba ×2 at 0.6667 0.3333 0.8364; neighbours 12 O at 2.93–2.99 Å
Ba ×1 at 0.0000 0.0000 0.5000; neighbours 12 O at 2.89–2.93 Å
Ta ×2 at 0.3333 0.6667 0.6688; neighbours 6 O at 1.91–2.08 Å
Cd ×1 at 0.0000 0.0000 0.0000; neighbours 6 O at 2.24 Å
O ×6 at 0.3523 0.1761 0.1858; neighbours 1 Ta at 1.91 Å, 1 Cd at 2.24 Å, 4 Ba at 2.89–2.99 Å
O ×3 at 0.0000 0.5000 0.5000; neighbours 2 Ta at 2.08 Å, 4 Ba at 2.93–2.96 Å
Volume 214.7 Å³ per formula unit, formation energy -4511 kJ/mol

RbHSeO4
Space group P2_12_12_1 (No. 19), 28 atoms in the conventional cell
Cell: a = 4.587 Å, b = 7.435 Å, c = 12.743 Å
Rb ×4 at 0.8179 0.9490 0.3784; neighbours 10 O at 2.89–3.58 Å
H ×4 at 0.2869 0.3246 0.3865; neighbours 1 O at 1.01 Å
Se ×4 at 0.7306 0.4598 0.3740; neighbours 4 O at 1.61–1.72 Å
O ×4 at 0.5759 0.5748 0.2823; neighbours 1 Se at 1.61 Å, 3 Rb at 2.89–3.58 Å
O ×4 at 0.8429 0.5803 0.4714; neighbours 1 Se at 1.62 Å, 3 Rb at 2.91–3.08 Å
O ×4 at 0.9810 0.3251 0.3284; neighbours 1 Se at 1.63 Å, 2 Rb at 2.94–2.96 Å
O ×4 at 0.4734 0.3187 0.4282; neighbours 1 H at 1.01 Å, 1 Se at 1.72 Å, 2 Rb at 3.09–3.23 Å
Volume 108.6 Å³ per formula unit, formation energy -875 kJ/mol

CsMg6Co
Space group Amm2 (No. 38), 16 atoms in the conventional cell
Cell: a = 3.206 Å, b = 7.544 Å, c = 17.660 Å
Cs ×2 at 0.0000 0.5000 0.2231; neighbours 2 Cs at 3.21 Å, 16 Mg at 3.55–4.79 Å
Mg ×4 at 0.5000 0.6899 0.0418; neighbours 1 Co at 2.55 Å, 7 Mg at 2.87–3.21 Å, 2 Cs at 3.86 Å
Mg ×2 at 0.5000 0.0000 0.2921; neighbours 6 Mg at 3.21–3.34 Å, 4 Cs at 4.28 Å
Mg ×4 at 0.0000 0.2883 0.4029; neighbours 2 Co at 2.69 Å, 7 Mg at 3.02–3.34 Å, 3 Cs at 3.55–4.79 Å
Mg ×2 at 0.0000 0.0000 0.1113; neighbours 2 Co at 2.75 Å, 6 Mg at 3.09–3.21 Å, 2 Cs at 4.26 Å
Co ×2 at 0.5000 0.5000 0.4847; neighbours 8 Mg at 2.55–2.75 Å, 2 Co at 3.21 Å
Volume 213.6 Å³ per formula unit, formation energy 188 kJ/mol

PuCoGa5
Space group P4/mmm (No. 123), 7 atoms in the conventional cell
Cell: a = 4.197 Å, c = 6.749 Å
Pu ×1 at 0.0000 0.0000 0.0000; neighbours 12 Ga at 2.96 Å, 2 Co at 3.37 Å, 4 Pu at 4.20 Å
Ga ×4 at 0.0000 0.5000 0.3085; neighbours 2 Co at 2.46 Å, 7 Ga at 2.58–2.97 Å, 2 Pu at 2.96 Å
Ga ×1 at 0.5000 0.5000 0.0000; neighbours 8 Ga at 2.96 Å, 4 Pu at 2.97 Å
Co ×1 at 0.0000 0.0000 0.5000; neighbours 8 Ga at 2.46 Å, 2 Pu at 3.37 Å
Volume 118.9 Å³ per formula unit, formation energy -341 kJ/mol

LiNd2O6
Space group P-1 (No. 2), 9 atoms in the conventional cell
Cell: a = 4.743 Å, b = 4.771 Å, c = 7.446 Å, α = 78.14 °, β = 74.57 °, γ = 74.82 °
Li ×1 at 0.5000 0.0000 0.5000; neighbours 4 O at 1.84–1.88 Å
Nd ×2 at 0.8994 0.3804 0.3390; neighbours 8 O at 2.37–2.51 Å
O ×2 at 0.6286 0.6197 0.6087; neighbours 1 Li at 1.84 Å, 3 Nd at 2.37–2.43 Å
O ×2 at 0.8529 0.5565 0.0040; neighbours 1 O at 1.35 Å, 2 Nd at 2.50 Å
O ×2 at 0.0979 0.1317 0.6227; neighbours 1 Li at 1.88 Å, 3 Nd at 2.40–2.49 Å
Volume 155.1 Å³ per formula unit, formation energy -1773 kJ/mol

ScH4PO6
Space group P2_1/c (No. 14), 48 atoms in the conventional cell
Cell: a = 5.406 Å, b = 10.253 Å, c = 10.188 Å, β = 119.59 °
Sc ×4 at 0.8808 0.3267 0.7953; neighbours 6 O at 2.05–2.15 Å
P ×4 at 0.2700 0.1455 0.6791; neighbours 4 O at 1.53 Å
H ×4 at 0.0972 0.5433 0.7531; neighbours 1 O at 0.98 Å
H ×4 at 0.3604 0.4538 0.7898; neighbours 1 O at 0.98 Å
H ×4 at 0.6426 0.3401 0.4753; neighbours 1 O at 0.97 Å
H ×4 at 0.4131 0.3129 0.5215; neighbours 1 O at 0.98 Å
O ×4 at 0.0802 0.1777 0.7475; neighbours 1 P at 1.53 Å, 1 Sc at 2.06 Å
O ×4 at 0.1465 0.2050 0.5212; neighbours 1 P at 1.53 Å, 1 Sc at 2.05 Å
O ×4 at 0.5671 0.2037 0.7812; neighbours 1 P at 1.54 Å, 1 Sc at 2.06 Å
O ×4 at 0.2931 0.9967 0.6728; neighbours 1 P at 1.54 Å, 1 Sc at 2.08 Å
O ×4 at 0.1601 0.4522 0.7627; neighbours 2 H at 0.98 Å, 1 Sc at 2.13 Å
O ×4 at 0.6000 0.3520 0.5568; neighbours 2 H at 0.97 Å, 1 Sc at 2.15 Å
Volume 122.8 Å³ per formula unit, formation energy -2558 kJ/mol


Crystal structure (±1.2 kcal/mol per atom)

Li19Cu4H8O16
Space group P1 (No. 1), 47 atoms in the conventional cell
Cell: a = 5.655 Å, b = 7.244 Å, c = 10.653 Å, α = 89.92 °, β = 89.77 °, γ = 89.98 °
Li ×1 at 0.9430 0.2511 0.0364
Li ×1 at 0.9281 0.7504 0.2209
Li ×1 at 0.0468 0.7516 0.7466
Li ×1 at 0.7907 0.5047 0.8482
Li ×1 at 0.7909 0.9978 0.8482
Li ×1 at 0.7054 0.0063 0.3450
Li ×1 at 0.7057 0.4938 0.3450
Li ×1 at 0.4415 0.2504 0.2486
Li ×1 at 0.5777 0.2513 0.7179
Li ×1 at 0.5336 0.7479 0.5250
Li ×1 at 0.5514 0.7516 0.7545
Li ×1 at 0.4187 0.7504 0.2754
Li ×1 at 0.2956 0.9962 0.6608
Li ×1 at 0.2948 0.5063 0.6612
Li ×1 at 0.2015 0.4995 0.1512
Li ×1 at 0.2014 0.0016 0.1511
Li ×1 at 0.0370 0.7511 0.9667
Li ×1 at 0.0689 0.2510 0.7999
Li ×1 at 0.9709 0.2501 0.2467
Cu ×1 at 0.0001 0.7507 0.4871
Cu ×1 at 0.4939 0.2510 0.9862
Cu ×1 at 0.4935 0.7508 0.0138
Cu ×1 at 0.0236 0.2507 0.5197
H ×1 at 0.7363 0.5045 0.1131
H ×1 at 0.7364 0.9969 0.1130
H ×1 at 0.7449 0.9956 0.6070
H ×1 at 0.7482 0.5068 0.6079
H ×1 at 0.2791 0.0162 0.3927
H ×1 at 0.2553 0.9957 0.8943
H ×1 at 0.2790 0.4832 0.3927
H ×1 at 0.2547 0.5063 0.8944
O ×1 at 0.8545 0.0271 0.1744
O ×1 at 0.8546 0.4737 0.1744
O ×1 at 0.8141 0.2499 0.4032
O ×1 at 0.7455 0.7500 0.3838
O ×1 at 0.7545 0.2513 0.8850
O ×1 at 0.7320 0.7511 0.9023
O ×1 at 0.6407 0.5221 0.6772
O ×1 at 0.6410 0.9816 0.6780
O ×1 at 0.3626 0.0141 0.3141
O ×1 at 0.3629 0.4866 0.3142
O ×1 at 0.2529 0.2507 0.0970
O ×1 at 0.2328 0.7506 0.1134
O ×1 at 0.2339 0.2515 0.6375
O ×1 at 0.2365 0.7514 0.5999
O ×1 at 0.1390 0.9731 0.8304
O ×1 at 0.1387 0.5292 0.8303
Volume 436.4 Å³ per formula unit, formation energy -1786 kcal/mol


Polymorphs of CuH5PO5 (±7 meV/atom)

A) P2_1/c, 106.3 Å³ per formula unit, relative energy 4 meV/atom; a = 7.102 Å, b = 7.345 Å, c = 8.698 Å, β = 110.4 °
   Cu: 5 O at 1.93–2.23 Å
   P: 1 H at 1.39 Å, 3 O at 1.52–1.54 Å
   H: 0 to 1 P at 1.39 Å, 0 to 1 O at 0.97–0.99 Å
   O: 0 to 1 P at 1.52–1.54 Å, 1 Cu at 1.93–2.23 Å, 0 to 2 H at 0.97–0.99 Å
B) P2_12_12_1, 108.4 Å³ per formula unit, relative energy 0 meV/atom; a = 6.638 Å, b = 7.338 Å, c = 8.902 Å
   Cu: 5 O at 1.94–2.27 Å
   P: 1 H at 1.39 Å, 3 O at 1.53 Å
   H: 0 to 1 O at 0.97–0.99 Å, 0 to 1 P at 1.39 Å
   O: 0 to 1 P at 1.53 Å, 1 Cu at 1.94–2.27 Å, 0 to 2 H at 0.97–0.99 Å